Relaxed crystal structures (calculated, from a machine-learned potential, ±0.07 eV/atom)

### Li2Ni3WO8
Space group P2_12_12_1 (No. 19), 56 atoms in the conventional cell
Cell: a = 8.087 Å, b = 8.117 Å, c = 8.620 Å
Li ×4 at 0.7734 0.7507 0.7532; neighbours 4 O at 1.93–1.97 Å
Li ×4 at 0.4920 0.4969 0.4953; neighbours 4 O at 1.91–2.00 Å
Ni ×4 at 0.6369 0.1231 0.6203; neighbours 6 O at 1.97–2.15 Å
Ni ×4 at 0.6218 0.8713 0.3715; neighbours 6 O at 1.88–2.26 Å
Ni ×4 at 0.6177 0.6200 0.1252; neighbours 6 O at 1.85–2.15 Å
W ×4 at 0.6192 0.3821 0.8578; neighbours 6 O at 1.83–2.09 Å
O ×4 at 0.6405 0.3783 0.6407; neighbours 1 W at 1.88 Å, 2 Ni at 1.96–2.08 Å, 1 Li at 1.98 Å
O ×4 at 0.6455 0.1413 0.8673; neighbours 2 Ni at 1.89–2.14 Å, 1 W at 1.97 Å, 1 Li at 2.00 Å
O ×4 at 0.6217 0.8478 0.1385; neighbours 3 Ni at 1.85–2.02 Å, 1 Li at 1.91 Å
O ×4 at 0.6070 0.8676 0.6332; neighbours 1 W at 1.83 Å, 1 Li at 1.94 Å, 2 Ni at 2.09–2.26 Å
O ×4 at 0.6385 0.6372 0.3731; neighbours 2 Ni at 1.90–2.15 Å, 1 Li at 1.95 Å, 1 W at 1.97 Å
O ×4 at 0.6109 0.1013 0.3908; neighbours 3 Ni at 1.86–2.00 Å, 1 Li at 1.93 Å
O ×4 at 0.6101 0.3849 0.0997; neighbours 2 Ni at 1.89–1.92 Å, 1 Li at 1.96 Å, 1 W at 2.09 Å
O ×4 at 0.6282 0.6085 0.8797; neighbours 1 W at 1.85 Å, 1 Li at 1.97 Å, 2 Ni at 2.12–2.15 Å
Volume 141.5 Å³ per formula unit, formation energy -1.673 eV/atom

---

### CaUO4
Space group P4/mmm (No. 123), 6 atoms in the conventional cell
Cell: a = 3.672 Å, c = 5.419 Å
Ca ×1 at 0.5000 0.5000 0.5000; neighbours 8 O at 2.37 Å
U ×1 at 0.0000 0.0000 0.0000; neighbours 8 O at 2.20 Å
O ×4 at 0.0000 0.5000 0.7764; neighbours 2 U at 2.20 Å, 2 Ca at 2.37 Å
Volume 73.1 Å³ per formula unit, formation energy -3.391 eV/atom

---

### GdUAl4
Space group F-43m (No. 216), 24 atoms in the conventional cell
Cell: a = 7.834 Å
Gd ×4 at 0.0000 0.5000 0.5000; neighbours 12 Al at 3.25 Å, 4 U at 3.39 Å
U ×4 at 0.7500 0.7500 0.2500; neighbours 12 Al at 3.25 Å, 4 Gd at 3.39 Å
Al ×16 at 0.8755 0.3755 0.1245; neighbours 6 Al at 2.76–2.78 Å, 3 U at 3.25 Å, 3 Gd at 3.25 Å
Volume 120.2 Å³ per formula unit, formation energy -0.396 eV/atom

---

### MgPb2V4O12
Space group Cm (No. 8), 38 atoms in the conventional cell
Cell: a = 15.657 Å, b = 3.718 Å, c = 9.768 Å, β = 107.30 °
Mg ×2 at 0.2844 0.5000 0.0096; neighbours 4 O at 1.93–2.05 Å
V ×2 at 0.0883 0.5000 0.8179; neighbours 5 O at 1.70–1.93 Å
V ×2 at 0.4151 0.0000 0.1822; neighbours 5 O at 1.70–1.93 Å
V ×2 at 0.3538 0.5000 0.3827; neighbours 5 O at 1.64–2.00 Å
V ×2 at 0.1490 0.0000 0.6160; neighbours 5 O at 1.64–1.97 Å
Pb ×2 at 0.3838 0.5000 0.7745; neighbours 5 O at 2.25–2.77 Å
Pb ×2 at 0.1292 0.0000 0.2305; neighbours 5 O at 2.28–2.61 Å
O ×2 at 0.1438 0.5000 0.6672; neighbours 3 V at 1.92 Å
O ×2 at 0.3753 0.0000 0.3489; neighbours 3 V at 1.91–1.93 Å
O ×2 at 0.3857 0.5000 0.1988; neighbours 3 V at 1.93–2.00 Å, 1 Mg at 2.05 Å
O ×2 at 0.0864 0.0000 0.7637; neighbours 3 V at 1.93–1.97 Å
O ×2 at 0.1582 0.5000 0.9891; neighbours 1 V at 1.70 Å, 1 Mg at 1.93 Å
O ×2 at 0.3269 0.0000 0.0080; neighbours 1 V at 1.85 Å, 2 Mg at 1.98 Å
O ×2 at 0.0928 0.0000 0.4401; neighbours 1 V at 1.68 Å, 1 Pb at 2.28 Å
O ×2 at 0.4043 0.5000 0.5560; neighbours 1 V at 1.64 Å, 1 Pb at 2.25 Å
O ×2 at 0.4708 0.0000 0.8108; neighbours 1 V at 1.82 Å, 2 Pb at 2.27 Å
O ×2 at 0.2440 0.5000 0.3509; neighbours 1 V at 1.65 Å, 2 Pb at 2.61 Å
O ×2 at 0.2567 0.0000 0.6355; neighbours 1 V at 1.64 Å, 2 Pb at 2.77 Å
O ×2 at 0.0235 0.5000 0.1828; neighbours 1 V at 1.70 Å, 2 Pb at 2.44 Å
Volume 271.4 Å³ per formula unit, formation energy -2.190 eV/atom

---

### CaNb2Te4Cl10O
Space group P1 (No. 1), 18 atoms in the conventional cell
Cell: a = 6.433 Å, b = 8.950 Å, c = 9.269 Å, α = 79.56 °, β = 83.49 °, γ = 75.35 °
Ca ×1 at 0.6424 0.3426 0.9753; neighbours 4 Cl at 2.66–2.76 Å, 2 Te at 3.22–3.26 Å
Nb ×1 at 0.4969 0.6694 0.6250; neighbours 1 O at 1.99 Å, 5 Cl at 2.27–2.50 Å
Nb ×1 at 0.4857 0.3589 0.3995; neighbours 1 O at 1.80 Å, 5 Cl at 2.29–2.61 Å
Te ×1 at 0.2039 0.8748 0.1542; neighbours 2 Te at 2.76 Å
Te ×1 at 0.1440 0.1619 0.9750; neighbours 2 Te at 2.76–2.79 Å, 1 Ca at 3.22 Å
Te ×1 at 0.8501 0.8280 0.0402; neighbours 2 Te at 2.77 Å
Te ×1 at 0.9001 0.0559 0.8021; neighbours 2 Te at 2.77–2.79 Å, 1 Ca at 3.26 Å
Cl ×1 at 0.4673 0.1824 0.2086; neighbours 1 Nb at 2.61 Å, 1 Ca at 2.67 Å
Cl ×1 at 0.3090 0.5229 0.8323; neighbours 1 Nb at 2.50 Å, 1 Ca at 2.66 Å
Cl ×1 at 0.8306 0.2001 0.4268; neighbours 1 Nb at 2.33 Å
Cl ×1 at 0.1585 0.5128 0.3083; neighbours 1 Nb at 2.36 Å
Cl ×1 at 0.6570 0.5087 0.1841; neighbours 1 Nb at 2.51 Å, 1 Ca at 2.67 Å
Cl ×1 at 0.3221 0.1978 0.5695; neighbours 1 Nb at 2.29 Å
Cl ×1 at 0.8267 0.4937 0.7263; neighbours 1 Nb at 2.47 Å, 1 Ca at 2.76 Å
Cl ×1 at 0.6840 0.7854 0.4325; neighbours 1 Nb at 2.28 Å
Cl ×1 at 0.1647 0.7949 0.5513; neighbours 1 Nb at 2.27 Å
Cl ×1 at 0.5104 0.8430 0.7802; neighbours 1 Nb at 2.32 Å
O ×1 at 0.5040 0.4955 0.5161; neighbours 2 Nb at 1.80–1.99 Å
Volume 506.5 Å³ per formula unit, formation energy -1.333 eV/atom

---

### Sr2Al4Fe3H4P4O26
Space group P1 (No. 1), 43 atoms in the conventional cell
Cell: a = 5.275 Å, b = 9.130 Å, c = 9.714 Å, α = 110.52 °, β = 91.89 °, γ = 97.09 °
Sr ×1 at 0.1060 0.2523 0.4141; neighbours 11 O at 2.53–3.33 Å
Sr ×1 at 0.8440 0.7218 0.5879; neighbours 11 O at 2.56–3.37 Å
Al ×1 at 0.5107 0.0693 0.1606; neighbours 6 O at 1.84–2.00 Å
Al ×1 at 0.4776 0.9278 0.8407; neighbours 6 O at 1.82–1.92 Å
Al ×1 at 0.5133 0.0074 0.5014; neighbours 6 O at 1.79–2.06 Å
Al ×1 at 0.5019 0.5034 0.9960; neighbours 6 O at 1.81–1.96 Å
Fe ×1 at 0.0259 0.0093 0.0115; neighbours 6 O at 1.74–2.26 Å
Fe ×1 at 0.2452 0.6331 0.2819; neighbours 6 O at 1.70–2.11 Å
Fe ×1 at 0.7553 0.3652 0.7121; neighbours 6 O at 1.82–2.12 Å
P ×1 at 0.6967 0.4276 0.2650; neighbours 4 O at 1.50–1.56 Å
P ×1 at 0.3010 0.5730 0.7258; neighbours 4 O at 1.50–1.55 Å
P ×1 at 0.2194 0.1773 0.7626; neighbours 4 O at 1.51–1.55 Å
P ×1 at 0.7830 0.8224 0.2416; neighbours 4 O at 1.52–1.55 Å
H ×1 at 0.2510 0.9205 0.2692; neighbours 1 O at 0.98 Å
H ×1 at 0.7509 0.0690 0.7286; neighbours 1 O at 0.98 Å
H ×1 at 0.0456 0.4210 0.0520; neighbours 1 O at 0.97 Å
H ×1 at 0.9519 0.5909 0.9523; neighbours 1 O at 0.96 Å
O ×1 at 0.6903 0.4168 0.1068; neighbours 1 P at 1.50 Å, 1 Al at 1.87 Å
O ×1 at 0.3065 0.5819 0.8835; neighbours 1 P at 1.50 Å, 1 Al at 1.85 Å
O ×1 at 0.5423 0.7020 0.1668; neighbours 1 P at 1.54 Å, 1 Al at 1.96 Å, 1 Fe at 2.11 Å
O ×1 at 0.4575 0.3020 0.8307; neighbours 1 P at 1.54 Å, 1 Al at 1.95 Å, 1 Fe at 2.12 Å
O ×1 at 0.2181 0.4684 0.0949; neighbours 1 H at 0.97 Å, 1 Al at 1.86 Å, 1 Fe at 1.90 Å
O ×1 at 0.7828 0.5440 0.9057; neighbours 1 H at 0.96 Å, 1 Al at 1.81 Å, 1 Fe at 2.00 Å
O ×1 at 0.7127 0.1935 0.5420; neighbours 1 Al at 1.79 Å, 1 Fe at 1.82 Å, 1 Sr at 2.55 Å
O ×1 at 0.2912 0.7898 0.4440; neighbours 1 Fe at 1.70 Å, 1 Al at 2.06 Å, 1 Sr at 2.89 Å
O ×1 at 0.0401 0.4845 0.6419; neighbours 1 P at 1.55 Å, 1 Fe at 2.02 Å, 2 Sr at 2.54–2.71 Å
O ×1 at 0.9587 0.5160 0.3497; neighbours 1 P at 1.56 Å, 1 Fe at 2.00 Å, 2 Sr at 2.56–2.88 Å
O ×1 at 0.2148 0.0437 0.8269; neighbours 1 P at 1.55 Å, 1 Al at 1.87 Å, 1 Fe at 2.18 Å, 1 Sr at 3.37 Å
O ×1 at 0.7976 0.9648 0.1893; neighbours 1 P at 1.55 Å, 1 Al at 1.95 Å, 1 Fe at 2.26 Å, 1 Sr at 3.00 Å
O ×1 at 0.3073 0.9100 0.0060; neighbours 1 Fe at 1.83 Å, 2 Al at 1.87–1.91 Å
O ×1 at 0.7084 0.0853 0.9935; neighbours 1 Fe at 1.92 Å, 2 Al at 1.92–2.00 Å
O ×1 at 0.6764 0.2643 0.2792; neighbours 1 P at 1.54 Å, 1 Al at 1.84 Å, 2 Sr at 2.61–3.33 Å
O ×1 at 0.3165 0.7380 0.7134; neighbours 1 P at 1.55 Å, 1 Al at 1.82 Å, 2 Sr at 2.70–3.07 Å
O ×1 at 0.0241 0.7463 0.1993; neighbours 1 P at 1.52 Å, 1 Fe at 1.97 Å
O ×1 at 0.9787 0.2505 0.8028; neighbours 1 P at 1.51 Å, 1 Fe at 2.04 Å
O ×1 at 0.4930 0.5215 0.3522; neighbours 1 P at 1.54 Å, 1 Fe at 1.99 Å, 2 Sr at 2.82–3.23 Å
O ×1 at 0.5123 0.4894 0.6401; neighbours 1 P at 1.53 Å, 1 Fe at 2.07 Å, 2 Sr at 2.78–3.05 Å
O ×1 at 0.2114 0.1684 0.1475; neighbours 1 Fe at 1.74 Å, 1 Al at 1.94 Å, 1 Sr at 2.53 Å
O ×1 at 0.7835 0.8523 0.8778; neighbours 1 Fe at 1.87 Å, 1 Al at 1.90 Å, 1 Sr at 2.69 Å
O ×1 at 0.3728 0.0159 0.3189; neighbours 1 H at 0.98 Å, 2 Al at 1.91–1.93 Å, 1 Sr at 2.63 Å
O ×1 at 0.6241 0.9752 0.6802; neighbours 1 H at 0.98 Å, 2 Al at 1.92–1.94 Å, 1 Sr at 2.60 Å
O ×1 at 0.2359 0.1042 0.5957; neighbours 1 P at 1.53 Å, 1 Al at 1.90 Å, 1 Sr at 2.69 Å
O ×1 at 0.7637 0.8801 0.4080; neighbours 1 P at 1.53 Å, 1 Al at 1.91 Å, 1 Sr at 2.68 Å
Volume 433.3 Å³ per formula unit, formation energy -2.427 eV/atom